# Relaxed crystal structures (calculated, ±5 kJ/mol per atom)

### Tb
Space group Im-3m (No. 229), 2 atoms in the conventional cell
Cell: a = 3.979 Å
Tb ×2 at 0.0000 0.0000 0.0000
Volume 31.5 Å³ per formula unit, formation energy 9 kJ/mol
Same arrangement of atoms: Er, Gd, Lu, Co

### RbMg6Co
Space group Pm (No. 6), 8 atoms in the conventional cell
Cell: a = 5.375 Å, b = 4.752 Å, c = 8.882 Å, β = 105.68 °
Rb ×1 at 0.6000 0.5000 0.4336
Mg ×1 at 0.1571 0.5000 0.7940
Mg ×1 at 0.6881 0.5000 0.0364
Mg ×1 at 0.3631 0.0000 0.0128
Mg ×1 at 0.0233 0.0000 0.2141
Mg ×1 at 0.1928 0.0000 0.5979
Mg ×1 at 0.7953 0.0000 0.8316
Co ×1 at 0.1803 0.5000 0.0796
Volume 218.5 Å³ per formula unit, formation energy 196 kJ/mol

### NiH15IO12
Space group Pc (No. 7), 58 atoms in the conventional cell
Cell: a = 5.126 Å, b = 9.743 Å, c = 10.392 Å, β = 116.84 °
Ni ×2 at 0.9567 0.7879 0.2512
H ×2 at 0.9983 0.6350 0.5273
H ×2 at 0.5035 0.8127 0.6671
H ×2 at 0.4895 0.6199 0.8263
H ×2 at 0.2700 0.5698 0.3940
H ×2 at 0.4192 0.7009 0.4820
H ×2 at 0.6936 0.5618 0.2555
H ×2 at 0.4345 0.6679 0.1898
H ×2 at 0.6546 0.9969 0.0931
H ×2 at 0.4671 0.8660 0.0213
H ×2 at 0.2512 0.0105 0.2413
H ×2 at 0.4948 0.9013 0.3218
H ×2 at 0.9541 0.0096 0.3983
H ×2 at 0.9930 0.8816 0.4977
H ×2 at 0.9579 0.5815 0.0835
H ×2 at 0.0174 0.7241 0.0253
I ×2 at 0.9977 0.7175 0.7500
O ×2 at 0.8924 0.6025 0.5796
O ×2 at 0.7777 0.6010 0.7952
O ×2 at 0.0863 0.8263 0.9066
O ×2 at 0.1927 0.8256 0.6777
O ×2 at 0.6519 0.8249 0.6311
O ×2 at 0.3295 0.6023 0.8534
O ×2 at 0.2293 0.6610 0.4205
O ×2 at 0.6451 0.6601 0.2483
O ×2 at 0.6676 0.8989 0.0786
O ×2 at 0.2857 0.9119 0.2615
O ×2 at 0.8941 0.9130 0.3971
O ×2 at 0.0472 0.6719 0.1122
Volume 231.5 Å³ per formula unit, formation energy -2795 kJ/mol

### LiCa4
Space group P-1 (No. 2), 10 atoms in the conventional cell
Cell: a = 6.717 Å, b = 7.379 Å, c = 9.072 Å, α = 82.14 °, β = 74.71 °, γ = 63.80 °
Li ×2 at 0.6755 0.5700 0.4145
Ca ×2 at 0.3004 0.2636 0.9562
Ca ×2 at 0.7726 0.1824 0.1819
Ca ×2 at 0.2521 0.0744 0.3942
Ca ×2 at 0.1775 0.6328 0.2546
Volume 194.6 Å³ per formula unit, formation energy 10 kJ/mol

### Mg6CoCO8
Space group Amm2 (No. 38), 32 atoms in the conventional cell
Cell: a = 8.870 Å, b = 5.868 Å, c = 5.827 Å
Mg ×2 at 0.5000 0.5000 0.9940
Mg ×2 at 0.0000 0.5000 0.9826
Mg ×8 at 0.2583 0.2506 0.2449
Co ×2 at 0.5000 0.5000 0.4953
C ×2 at 0.0000 0.5000 0.4526
O ×4 at 0.2701 0.5000 0.4958
O ×4 at 0.2408 0.5000 0.9932
O ×4 at 0.5000 0.2506 0.2446
O ×4 at 0.0000 0.3156 0.3145
Volume 151.6 Å³ per formula unit, formation energy -3719 kJ/mol

### KZrCPO7
Space group P-1 (No. 2), 22 atoms in the conventional cell
Cell: a = 5.171 Å, b = 6.491 Å, c = 9.426 Å, α = 87.60 °, β = 83.55 °, γ = 85.95 °
K ×2 at 0.1154 0.2167 0.3449
Zr ×2 at 0.7403 0.7501 0.1643
P ×2 at 0.7086 0.2598 0.0662
C ×2 at 0.4976 0.7850 0.4152
O ×2 at 0.6100 0.2070 0.4632
O ×2 at 0.7527 0.7339 0.3847
O ×2 at 0.3830 0.8256 0.2985
O ×2 at 0.6907 0.4337 0.1716
O ×2 at 0.8131 0.0616 0.1395
O ×2 at 0.1069 0.6845 0.0672
O ×2 at 0.4393 0.2292 0.0205
Volume 156.7 Å³ per formula unit, formation energy -2776 kJ/mol

### Mo2H5C5N3O14
Space group P2_12_12_1 (No. 19), 116 atoms in the conventional cell
Cell: a = 7.339 Å, b = 11.425 Å, c = 19.014 Å
Mo ×4 at 0.4769 0.5033 0.0823
Mo ×4 at 0.9988 0.5846 0.4352
H ×4 at 0.9723 0.4311 0.9999
H ×4 at 0.4005 0.7796 0.1934
H ×4 at 0.1572 0.3375 0.2811
H ×4 at 0.3798 0.2302 0.1085
H ×4 at 0.2810 0.6575 0.3176
C ×4 at 0.1213 0.4321 0.0011
C ×4 at 0.3703 0.2795 0.1577
C ×4 at 0.1756 0.7252 0.3192
C ×4 at 0.4755 0.7346 0.1517
C ×4 at 0.0900 0.3717 0.3277
N ×4 at 0.5212 0.5014 0.2903
N ×4 at 0.9946 0.6829 0.1572
N ×4 at 0.1633 0.1829 0.5074
O ×4 at 0.5240 0.3440 0.0164
O ×4 at 0.4634 0.5572 0.9912
O ×4 at 0.3886 0.6345 0.1323
O ×4 at 0.0961 0.4732 0.3463
O ×4 at 0.4369 0.3874 0.1535
O ×4 at 0.0508 0.7069 0.3692
O ×4 at 0.1956 0.4518 0.0595
O ×4 at 0.2972 0.5875 0.4440
O ×4 at 0.7013 0.5146 0.0955
O ×4 at 0.7829 0.5553 0.4101
O ×4 at 0.6138 0.7672 0.1248
O ×4 at 0.9938 0.2940 0.3659
O ×4 at 0.3115 0.2399 0.2118
O ×4 at 0.1702 0.8077 0.2801
Volume 398.6 Å³ per formula unit, formation energy -1528 kJ/mol

### LiCd4Tc4O12
Space group P1 (No. 1), 21 atoms in the conventional cell
Cell: a = 5.423 Å, b = 5.520 Å, c = 7.760 Å, α = 90.82 °, β = 92.09 °, γ = 90.33 °
Li ×1 at 0.1334 0.1062 0.5670
Cd ×1 at 0.5110 0.4505 0.7413
Cd ×1 at 0.9599 0.9188 0.7908
Cd ×1 at 0.4919 0.5463 0.2447
Cd ×1 at 0.0099 0.0502 0.2334
Tc ×1 at 0.9963 0.4908 0.0005
Tc ×1 at 0.5255 0.0026 0.4927
Tc ×1 at 0.0059 0.5202 0.4962
Tc ×1 at 0.4889 0.9973 0.9970
O ×1 at 0.7897 0.1958 0.9480
O ×1 at 0.7088 0.7081 0.5588
O ×1 at 0.1999 0.8206 0.4379
O ×1 at 0.2944 0.2910 0.0579
O ×1 at 0.1914 0.7965 0.0523
O ×1 at 0.3183 0.3156 0.4455
O ×1 at 0.8210 0.2068 0.5610
O ×1 at 0.6845 0.6901 0.9456
O ×1 at 0.3796 0.0406 0.7416
O ×1 at 0.1080 0.5357 0.7514
O ×1 at 0.6125 0.9561 0.2464
O ×1 at 0.8943 0.4614 0.2481
Volume 232.1 Å³ per formula unit, formation energy -2777 kJ/mol


# Isostructural T3Tb, T = Ca, Sr and Ba, P6_3/mmc (No. 194)

compound  a (Å)  c (Å)  volume per formula unit (Å³)  shortest distance from T (Å)  formation energy (kJ/mol)
Ca3Tb     7.651  6.244  158.3                         3.74                          60
Sr3Tb     8.138  6.581  188.7                         3.95                          84
Ba3Tb     8.353  6.704  202.5                         4.05                          89